# Crystal structure (calculated, from a machine-learned potential, ±0.05 eV/atom)

OsC
Space group I4mm (No. 107), 4 atoms in the conventional cell
Cell: a = 2.794 Å, c = 5.476 Å
Os ×2 at 0.5000 0.5000 0.3167; neighbours 5 C at 2.01–2.11 Å, 12 Os at 2.79–3.38 Å
C ×2 at 0.0000 0.0000 0.1833; neighbours 5 Os at 2.01–2.11 Å
Volume 21.4 Å³ per formula unit, formation energy 0.836 eV/atom